## E3SbN in Pm-3m (No. 221): E = Mg, Ca, Sr and Ba (computed, machine-learned potential, ±5 kJ/mol per atom)

Mg3SbN: a 4.330 Å; E–N distance 2.17 Å; formation energy -371 kJ/mol. Ca3SbN: a 4.835 Å; E–N distance 2.42 Å; formation energy -586 kJ/mol. Sr3SbN: a 5.152 Å; E–N distance 2.58 Å; formation energy -523 kJ/mol. Ba3SbN: a 5.468 Å; E–N distance 2.73 Å; formation energy -468 kJ/mol.